Relaxed crystal structures (computed, ±5 kJ/mol per atom)

### Ba6Dy2Al4O15
Space group Amm2 (No. 38), 54 atoms in the conventional cell
Cell: a = 14.630 Å, b = 5.883 Å, c = 10.113 Å
Ba ×4 at 0.6522 0.5000 0.1535; neighbours 10 O at 2.34–3.54 Å
Ba ×4 at 0.8272 0.5000 0.8413; neighbours 9 O at 2.68–3.33 Å
Ba ×2 at 0.5000 0.5000 0.4692; neighbours 9 O at 2.46–3.09 Å
Ba ×2 at 0.0000 0.5000 0.5286; neighbours 8 O at 2.61–3.06 Å
Dy ×4 at 0.7497 0.5000 0.4997; neighbours 6 O at 2.21–2.38 Å
Al ×4 at 0.6118 0.5000 0.8224; neighbours 4 O at 1.74–1.78 Å
Al ×4 at 0.8875 0.5000 0.1740; neighbours 4 O at 1.75 Å
O ×8 at 0.3265 0.7330 0.8915; neighbours 1 Al at 1.78 Å, 1 Dy at 2.21 Å, 4 Ba at 2.68–3.09 Å
O ×8 at 0.1627 0.7469 0.1092; neighbours 1 Al at 1.75 Å, 1 Dy at 2.26 Å, 4 Ba at 2.78–3.11 Å
O ×2 at 0.5000 0.5000 0.8813; neighbours 2 Al at 1.74 Å, 4 Ba at 3.07–3.54 Å
O ×2 at 0.0000 0.5000 0.1123; neighbours 2 Al at 1.76 Å, 2 Ba at 3.06 Å
O ×4 at 0.6404 0.5000 0.6537; neighbours 1 Al at 1.76 Å, 1 Dy at 2.23 Å, 4 Ba at 2.77–3.33 Å
O ×4 at 0.8734 0.5000 0.3468; neighbours 1 Al at 1.76 Å, 1 Dy at 2.38 Å, 3 Ba at 2.61–3.02 Å
O ×2 at 0.5000 0.5000 0.2259; neighbours 3 Ba at 2.34–2.46 Å
Volume 435.1 Å³ per formula unit, formation energy -8848 kJ/mol

---

### C4H3F20PSb2
Space group Pbca (No. 61), 240 atoms in the conventional cell
Cell: a = 13.244 Å, b = 17.383 Å, c = 13.410 Å
Sb ×8 at 0.5264 0.1190 0.1134; neighbours 6 F at 1.85–2.03 Å
Sb ×8 at 0.4767 0.1308 0.4063; neighbours 6 F at 1.86–2.03 Å
P ×8 at 0.7891 0.8713 0.2562; neighbours 4 C at 1.76–1.89 Å
H ×8 at 0.9503 0.8819 0.3270; neighbours 1 C at 1.09 Å
H ×8 at 0.9493 0.8257 0.2136; neighbours 1 C at 1.09 Å
H ×8 at 0.9403 0.9286 0.2075; neighbours 1 C at 1.09 Å
C ×8 at 0.7289 0.9558 0.3220; neighbours 3 F at 1.31 Å, 1 P at 1.89 Å
C ×8 at 0.7326 0.8716 0.1267; neighbours 3 F at 1.32 Å, 1 P at 1.89 Å
C ×8 at 0.7394 0.7820 0.3199; neighbours 3 F at 1.31 Å, 1 P at 1.89 Å
C ×8 at 0.9219 0.8774 0.2510; neighbours 3 H at 1.09 Å, 1 P at 1.76 Å
F ×8 at 0.5739 0.1151 0.9832; neighbours 1 Sb at 1.86 Å
F ×8 at 0.6503 0.0946 0.1691; neighbours 1 Sb at 1.85 Å
F ×8 at 0.4905 0.0155 0.1207; neighbours 1 Sb at 1.86 Å
F ×8 at 0.3948 0.1431 0.0766; neighbours 1 Sb at 1.86 Å
F ×8 at 0.5554 0.2233 0.1288; neighbours 1 Sb at 1.86 Å
F ×8 at 0.4729 0.1260 0.2549; neighbours 2 Sb at 2.03 Å
F ×8 at 0.4766 0.1325 0.5448; neighbours 1 Sb at 1.86 Å
F ×8 at 0.5229 0.2312 0.3884; neighbours 1 Sb at 1.87 Å
F ×8 at 0.6093 0.0965 0.3982; neighbours 1 Sb at 1.86 Å
F ×8 at 0.4313 0.0294 0.3973; neighbours 1 Sb at 1.87 Å
F ×8 at 0.3451 0.1665 0.3963; neighbours 1 Sb at 1.86 Å
F ×8 at 0.7331 0.9460 0.4193; neighbours 1 C at 1.32 Å
F ×8 at 0.7778 0.0185 0.2964; neighbours 1 C at 1.31 Å
F ×8 at 0.6335 0.9597 0.2930; neighbours 1 C at 1.32 Å
F ×8 at 0.7420 0.9416 0.0895; neighbours 1 C at 1.32 Å
F ×8 at 0.6363 0.8525 0.1310; neighbours 1 C at 1.32 Å
F ×8 at 0.7823 0.8219 0.0714; neighbours 1 C at 1.32 Å
F ×8 at 0.6397 0.7827 0.3138; neighbours 1 C at 1.32 Å
F ×8 at 0.7753 0.7209 0.2742; neighbours 1 C at 1.31 Å
F ×8 at 0.7671 0.7823 0.4140; neighbours 1 C at 1.31 Å
Volume 385.9 Å³ per formula unit, formation energy -5107 kJ/mol


Relaxed crystal structure (±0.05 eV per atom)

### TmRhSb
Space group Pnma (No. 62), 12 atoms in the conventional cell
Cell: a = 6.973 Å, b = 4.497 Å, c = 7.709 Å
Tm ×4 at 0.0075 0.2500 0.7969
Sb ×4 at 0.1977 0.2500 0.4078
Rh ×4 at 0.3041 0.2500 0.0806
Volume 60.4 Å³ per formula unit, formation energy -3.31 eV per formula unit